Polymorphs of KEuBiNbO6 (calculated, from a machine-learned potential, ±1.5 kcal/mol)

a) F-43m, 142.5 Å³ per formula unit, relative energy 42.7 kcal/mol; a = 8.290 Å
   K: 12 O at 2.93 Å
   Eu: 12 O at 2.93 Å
   Nb: 6 O at 1.97 Å
   Bi: 6 O at 2.18 Å
   O: 1 Nb at 1.97 Å, 1 Bi at 2.18 Å, 2 K at 2.93 Å, 2 Eu at 2.93 Å

b) P1, 147.7 Å³ per formula unit, relative energy 0.0 kcal/mol; a = 8.178 Å, b = 8.461 Å, c = 8.550 Å, α = 91.3 °, β = 90.8 °, γ = 92.8 °
   K: 8 to 10 O at 2.48–3.50 Å
   Eu: 7 to 8 O at 2.26–3.18 Å
   Nb: 6 O at 1.77–2.49 Å
   Bi: 5 to 6 O at 2.08–2.85 Å
   O: 1 Nb at 1.77–2.49 Å, 0 to 2 Eu at 2.26–3.18 Å, 0 to 1 Bi at 2.08–2.85 Å, 0 to 2 K at 2.48–3.50 Å

* * *

Polymorphs of EuBi2 (±1.9 kJ/mol)

1) Cmcm, 93.6 Å³ per formula unit, relative energy 0.0 kJ/mol; a = 4.799 Å, b = 17.294 Å, c = 4.513 Å
   Eu (0.500, 0.101, 0.750): 10 Bi at 3.36–3.72 Å, 6 Eu at 4.17–4.80 Å
   Bi (0.500, 0.437, 0.750): 2 Bi at 3.14 Å, 6 Eu at 3.36–3.72 Å
   Bi (0.000, 0.245, 0.750): 4 Bi at 3.30 Å, 4 Eu at 3.46–3.48 Å

2) I4_1/amd, 93.9 Å³ per formula unit, relative energy 2.7 kJ/mol; a = 4.678 Å, c = 34.349 Å; origin choice 2
   Eu (0.500, 0.750, 0.949): 10 Bi at 3.38–3.68 Å, 6 Eu at 4.23–4.68 Å
   Bi (0.000, 0.250, 0.969): 2 Bi at 3.18 Å, 6 Eu at 3.38–3.68 Å
   Bi (0.000, 0.250, 0.627): 4 Bi at 3.31 Å, 4 Eu at 3.40–3.49 Å

* * *

Polymorphs of SrEuBiNbO6 (±6 kJ/mol)

A) P1, 146.2 Å³ per formula unit, relative energy 0.0 kJ/mol; a = 5.883 Å, b = 6.014 Å, c = 8.264 Å, α = 90.0 °, β = 89.1 °, γ = 89.9 °
   Sr: 8 O at 2.43–3.25 Å
   Eu: 8 O at 2.42–3.24 Å
   Nb: 6 O at 1.90–2.14 Å
   Bi: 6 O at 2.13–2.70 Å
   O: 1 Nb at 1.90–2.14 Å, 1 Bi at 2.13–2.70 Å, 1 to 2 Sr at 2.43–3.25 Å, 1 to 2 Eu at 2.42–3.24 Å
B) F-43m, 151.0 Å³ per formula unit, relative energy 138.2 kJ/mol; a = 8.453 Å
   Sr: 12 O at 2.99 Å
   Eu: 12 O at 2.99 Å
   Nb: 6 O at 1.97 Å
   Bi: 6 O at 2.26 Å
   O: 1 Nb at 1.97 Å, 1 Bi at 2.26 Å, 2 Sr at 2.99 Å, 2 Eu at 2.99 Å
C) P1, 150.0 Å³ per formula unit, relative energy 13.0 kJ/mol; a = 8.334 Å, b = 8.421 Å, c = 8.556 Å, α = 88.4 °, β = 89.6 °, γ = 88.2 °
   Sr: 8 O at 2.45–3.33 Å
   Eu: 7 to 10 O at 2.37–3.28 Å
   Nb: 6 O at 1.84–2.27 Å
   Bi: 4 to 6 O at 2.08–2.92 Å
   O: 1 Nb at 1.84–2.27 Å, 0 to 3 Eu at 2.37–3.28 Å, 0 to 3 Sr at 2.45–3.33 Å, 0 to 1 Bi at 2.08–2.92 Å